Crystal structures (computed, from a machine-learned potential, ±0.9 kcal/mol per atom)

### U2PCl11O
Space group Pnma (No. 62), 60 atoms in the conventional cell
Cell: a = 8.445 Å, b = 8.397 Å, c = 22.908 Å
U ×4 at 0.7183 0.2500 0.6472; neighbours 1 O at 2.35 Å, 6 Cl at 2.51–2.78 Å
U ×4 at 0.7784 0.2500 0.2125; neighbours 8 Cl at 2.68–2.89 Å
P ×4 at 0.7846 0.2500 0.4843; neighbours 1 O at 1.47 Å, 3 Cl at 1.96 Å
Cl ×8 at 0.7146 0.4381 0.4408; neighbours 1 P at 1.96 Å
Cl ×8 at 0.7811 0.9438 0.2457; neighbours 2 U at 2.68–2.78 Å
Cl ×8 at 0.7860 0.4378 0.1122; neighbours 2 U at 2.74–2.79 Å
Cl ×4 at 0.5167 0.2500 0.0194; neighbours 1 P at 1.96 Å
Cl ×4 at 0.5150 0.2500 0.8607; neighbours 1 U at 2.51 Å
Cl ×4 at 0.5882 0.2500 0.3139; neighbours 2 U at 2.69–2.82 Å
Cl ×4 at 0.9199 0.2500 0.8625; neighbours 1 U at 2.53 Å
Cl ×4 at 0.9704 0.2500 0.3171; neighbours 2 U at 2.69–2.89 Å
O ×4 at 0.2241 0.2500 0.9554; neighbours 1 P at 1.47 Å, 1 U at 2.35 Å
Volume 406.1 Å³ per formula unit, formation energy -648 kcal/mol

### VP2Cl7O4
Space group P-1 (No. 2), 28 atoms in the conventional cell
Cell: a = 7.976 Å, b = 8.147 Å, c = 10.168 Å, α = 93.48 °, β = 103.67 °, γ = 106.90 °
V ×2 at 0.3979 0.3450 0.1947; neighbours 4 O at 1.57–2.33 Å, 2 Cl at 2.21 Å
P ×2 at 0.3292 0.6489 0.0051; neighbours 2 O at 1.49 Å, 2 Cl at 1.98 Å
P ×2 at 0.2092 0.2555 0.6822; neighbours 1 O at 1.46 Å, 3 Cl at 1.97 Å
Cl ×2 at 0.5831 0.2431 0.3422; neighbours 1 V at 2.22 Å
Cl ×2 at 0.0009 0.6860 0.4253; neighbours 1 P at 1.97 Å
Cl ×2 at 0.6475 0.1642 0.8504; neighbours 1 P at 1.99 Å
Cl ×2 at 0.2853 0.1299 0.5475; neighbours 1 P at 1.97 Å
Cl ×2 at 0.1020 0.6349 0.8666; neighbours 1 P at 1.98 Å
Cl ×2 at 0.3191 0.4818 0.3523; neighbours 1 V at 2.21 Å
Cl ×2 at 0.8929 0.9187 0.2075; neighbours 1 P at 1.97 Å
O ×2 at 0.7024 0.5205 0.9412; neighbours 1 P at 1.49 Å, 1 V at 1.98 Å
O ×2 at 0.4887 0.7116 0.9481; neighbours 1 P at 1.49 Å, 1 V at 1.98 Å
O ×2 at 0.6459 0.5951 0.2339; neighbours 1 P at 1.46 Å, 1 V at 2.33 Å
O ×2 at 0.7728 0.8217 0.8479; neighbours 1 V at 1.57 Å
Volume 304.2 Å³ per formula unit, formation energy -497 kcal/mol

### Pb8Cl4O7
Space group C2/c (No. 15), 152 atoms in the conventional cell
Cell: a = 25.306 Å, b = 5.683 Å, c = 22.449 Å, β = 96.45 °
Pb ×8 at 0.1763 0.9730 0.6594; neighbours 3 O at 2.24–2.28 Å, 2 Cl at 3.19–3.49 Å
Pb ×8 at 0.0735 0.5345 0.6425; neighbours 3 O at 2.23–2.40 Å, 3 Cl at 3.21–3.52 Å
Pb ×8 at 0.1772 0.5041 0.5213; neighbours 3 O at 2.30–2.67 Å, 4 Cl at 2.70–3.34 Å
Pb ×8 at 0.0721 0.9599 0.5102; neighbours 3 O at 2.24–2.44 Å, 3 Cl at 3.18–3.39 Å
Pb ×8 at 0.3288 0.9942 0.7259; neighbours 4 O at 2.28–2.41 Å
Pb ×8 at 0.4297 0.5158 0.7451; neighbours 4 O at 2.33–2.50 Å, 4 Cl at 3.33–3.36 Å
Pb ×8 at 0.3493 0.5049 0.6071; neighbours 4 O at 2.09–2.13 Å, 1 Cl at 2.51 Å
Pb ×8 at 0.4308 0.0156 0.6152; neighbours 4 O at 2.31–2.53 Å, 4 Cl at 3.21–3.32 Å
Cl ×4 at 0.0000 0.5000 0.5000; neighbours 6 Pb at 3.18–3.52 Å
Cl ×4 at 0.0000 0.5191 0.7500; neighbours 8 Pb at 3.21–3.36 Å
Cl ×8 at 0.2603 0.4944 0.6462; neighbours 3 Pb at 2.51–3.49 Å
Cl ×8 at 0.2600 0.5105 0.4554; neighbours 4 Pb at 2.70–3.34 Å
Cl ×8 at 0.4940 0.5063 0.6230; neighbours 7 Pb at 3.21–3.39 Å
O ×8 at 0.1239 0.7944 0.5861; neighbours 4 Pb at 2.24–2.67 Å
O ×8 at 0.1234 0.7473 0.7105; neighbours 4 Pb at 2.23–2.33 Å
O ×8 at 0.1269 0.7372 0.4531; neighbours 4 Pb at 2.13–2.46 Å
O ×8 at 0.3800 0.7547 0.6727; neighbours 4 Pb at 2.13–2.43 Å
O ×8 at 0.3799 0.2528 0.6695; neighbours 4 Pb at 2.09–2.50 Å
O ×8 at 0.1268 0.2282 0.4581; neighbours 4 Pb at 2.11–2.53 Å
O ×8 at 0.1256 0.2576 0.6962; neighbours 4 Pb at 2.28–2.45 Å
Volume 401.0 Å³ per formula unit, formation energy -495 kcal/mol